## Crystal structures (computed, from a machine-learned potential, ±0.05 eV per atom)

### RbC10
Space group Im-3 (No. 204), 132 atoms in the conventional cell
Cell: a = 11.435 Å
Rb ×12 at 0.0000 0.2805 0.5000; neighbours 22 C at 3.21–3.54 Å, 5 Rb at 4.07–5.02 Å
C ×24 at 0.0623 0.3050 0.0000; neighbours 3 C at 1.42–1.44 Å, 3 Rb at 3.35–3.43 Å
C ×48 at 0.1252 0.2656 0.8980; neighbours 3 C at 1.42–1.44 Å, 2 Rb at 3.32–3.42 Å
C ×48 at 0.5629 0.7266 0.2979; neighbours 3 C at 1.42–1.44 Å, 2 Rb at 3.21–3.54 Å
Volume 124.6 Å³ per formula unit, formation energy 2.43 eV per formula unit

---

### RbC8
Space group Fddd (No. 70), 72 atoms in the conventional cell, origin choice 2
Cell: a = 4.946 Å, b = 8.569 Å, c = 22.315 Å
Rb ×8 at 0.3750 0.3750 0.8750; neighbours 12 C at 3.13–3.16 Å, 6 Rb at 4.95 Å
C ×32 at 0.3750 0.5417 0.0000; neighbours 3 C at 1.43 Å, 2 Rb at 3.13 Å
C ×32 at 0.3752 0.7083 0.9988; neighbours 3 C at 1.43 Å, 1 Rb at 3.16 Å
Volume 118.2 Å³ per formula unit, formation energy -0.43 eV per formula unit

---

### ReC2
Space group P6_3/mmc (No. 194), 6 atoms in the conventional cell
Cell: a = 2.855 Å, c = 8.066 Å
Re ×2 at 0.3333 0.6667 0.7500; neighbours 6 C at 2.12 Å, 6 Re at 2.86 Å
C ×4 at 0.0000 0.0000 0.9146; neighbours 1 C at 1.38 Å, 3 Re at 2.12 Å
Volume 28.5 Å³ per formula unit, formation energy 1.43 eV per formula unit

---

### ReC2
Space group P4/mmm (No. 123), 3 atoms in the conventional cell
Cell: a = 2.668 Å, c = 3.813 Å
Re ×1 at 0.5000 0.5000 0.5000; neighbours 8 C at 2.24 Å, 8 Re at 2.67–3.77 Å
C ×2 at 0.0000 0.0000 0.8147; neighbours 1 C at 1.41 Å, 4 Re at 2.24 Å
Volume 27.1 Å³ per formula unit, formation energy 2.70 eV per formula unit

---

### ReC2
Space group I4/mmm (No. 139), 6 atoms in the conventional cell
Cell: a = 2.774 Å, c = 6.627 Å
Re ×2 at 0.5000 0.5000 0.5000; neighbours 10 C at 2.23 Å, 4 Re at 2.77 Å
C ×4 at 0.0000 0.0000 0.6637; neighbours 5 Re at 2.23 Å
Volume 25.5 Å³ per formula unit, formation energy 4.56 eV per formula unit

---

### ReC
Space group Pm-3m (No. 221), 2 atoms in the conventional cell
Cell: a = 2.678 Å
Re ×1 at 0.0000 0.0000 0.0000; neighbours 8 C at 2.32 Å, 6 Re at 2.68 Å
C ×1 at 0.5000 0.5000 0.5000; neighbours 8 Re at 2.32 Å
Volume 19.2 Å³ per formula unit, formation energy 2.17 eV per formula unit